# Relaxed crystal structure (computed, ±3 kJ/mol per atom)

### Yb2SO2
Space group P-3m1 (No. 164), 5 atoms in the conventional cell
Cell: a = 3.710 Å, c = 6.485 Å
Yb ×2; neighbours 4 O at 2.22–2.25 Å, 3 S at 2.82 Å
S ×1; neighbours 6 Yb at 2.82 Å
O ×2; neighbours 4 Yb at 2.22–2.25 Å
Volume 77.3 Å³ per formula unit, formation energy −1582 kJ/mol